Relaxed crystal structures (calculated, machine-learned potential, ±5 kJ/mol per atom)

CaNiGa2
Space group Cmcm (No. 63), 16 atoms in the conventional cell
Cell: a = 4.033 Å, b = 10.284 Å, c = 6.906 Å
Ca ×4 at 0.5000 0.4423 0.2500
Ga ×8 at 0.5000 0.1606 0.4436
Ni ×4 at 0.5000 0.2817 0.7500
Volume 71.6 Å³ per formula unit, formation energy -197 kJ/mol

Ba2AuO4
Space group P1 (No. 1), 14 atoms in the conventional cell
Cell: a = 6.261 Å, b = 6.943 Å, c = 7.014 Å, α = 102.44 °, β = 109.73 °, γ = 112.01 °
Ba ×1 at 0.3319 0.8635 0.4949
Ba ×1 at 0.6343 0.4575 0.5285
Ba ×1 at 0.6972 0.2172 0.0415
Ba ×1 at 0.3787 0.5952 0.9702
Au ×1 at 0.0212 0.0027 0.9546
Au ×1 at 0.9888 0.1508 0.5107
O ×1 at 0.6399 0.7995 0.8090
O ×1 at 0.3679 0.2859 0.1185
O ×1 at 0.8962 0.2774 0.7396
O ×1 at 0.3743 0.2707 0.7035
O ×1 at 0.0553 0.4337 0.4454
O ×1 at 0.6075 0.0030 0.3001
O ×1 at 0.9678 0.9042 0.6331
O ×1 at 0.0391 0.9887 0.2503
Volume 122.4 Å³ per formula unit, formation energy -1132 kJ/mol

Li5V3P8O29
Space group P1 (No. 1), 90 atoms in the conventional cell
Cell: a = 9.541 Å, b = 9.547 Å, c = 13.827 Å, α = 90.43 °, β = 90.73 °, γ = 119.56 °
Li: neighbours 3 to 5 O at 1.81–2.42 Å
V: neighbours 6 O at 1.77–2.03 Å
P: neighbours 4 O at 1.46–1.61 Å
O: neighbours 1 to 2 P at 1.46–1.61 Å, 0 to 2 Li at 1.81–2.42 Å, 0 to 1 V at 1.77–2.03 Å
Volume 547.6 Å³ per formula unit, formation energy -10743 kJ/mol

Ce18C18Cl11
Space group P-1 (No. 2), 47 atoms in the conventional cell
Cell: a = 6.763 Å, b = 7.630 Å, c = 18.915 Å, α = 89.64 °, β = 80.48 °, γ = 75.79 °
Ce ×2 at 0.9057 0.1487 0.9386
Ce ×2 at 0.1280 0.1922 0.5116
Ce ×2 at 0.5651 0.1224 0.6156
Ce ×2 at 0.3128 0.7397 0.5967
Ce ×2 at 0.0013 0.0531 0.7279
Ce ×2 at 0.6375 0.7674 0.9546
Ce ×2 at 0.4546 0.0634 0.8258
Ce ×2 at 0.1778 0.6823 0.8458
Ce ×2 at 0.7453 0.6715 0.7070
C ×2 at 0.4617 0.9371 0.5200
C ×2 at 0.2564 0.8946 0.9232
C ×2 at 0.4110 0.9282 0.6961
C ×2 at 0.7054 0.9783 0.0349
C ×2 at 0.8998 0.8683 0.6286
C ×2 at 0.8070 0.8259 0.8075
C ×2 at 0.9782 0.9899 0.5881
C ×2 at 0.8335 0.9418 0.8571
C ×2 at 0.3371 0.8202 0.7451
Cl ×2 at 0.0638 0.3387 0.8177
Cl ×2 at 0.5197 0.4085 0.9128
Cl ×2 at 0.1560 0.3935 0.6406
Cl ×1 at 0.0000 0.5000 0.0000
Cl ×2 at 0.6053 0.3342 0.7359
Cl ×2 at 0.7166 0.4617 0.5475
Volume 932.4 Å³ per formula unit, formation energy -5454 kJ/mol

TiMn2Al
Space group Fm-3m (No. 225), 16 atoms in the conventional cell
Cell: a = 5.987 Å
Ti ×4 at 0.5000 0.5000 0.5000
Mn ×8 at 0.2500 0.7500 0.2500
Al ×4 at 0.0000 0.0000 0.0000
Volume 53.6 Å³ per formula unit, formation energy -121 kJ/mol

LaMoN3
Space group R3m (No. 160), 15 atoms in the conventional cell
Cell: a = 5.648 Å, c = 7.021 Å
La ×3 at 0.3333 0.6667 0.9392
Mo ×3 at 0.0000 0.0000 0.7787
N ×9 at 0.4984 0.5016 0.2281
Volume 64.6 Å³ per formula unit, formation energy -420 kJ/mol